# Relaxed crystal structures (calculated, machine-learned potential, ±0.05 eV per atom)

### Ba2PrGaS5
Space group Fmmm (No. 69), 72 atoms in the conventional cell
Cell: a = 11.356 Å, b = 11.515 Å, c = 13.502 Å
Ba ×8 at 0.7500 0.2500 0.7500
Ba ×8 at 0.0000 0.1561 0.5000
Pr ×8 at 0.8343 0.0000 0.0000
Ga ×8 at 0.5000 0.0000 0.7514
S ×8 at 0.2500 0.2500 0.5000
S ×16 at 0.0000 0.1416 0.8619
S ×16 at 0.8419 0.5000 0.8531
Volume 220.7 Å³ per formula unit, formation energy -18.38 eV per formula unit

### BaPt2Ga2
Space group P2_1/c (No. 14), 20 atoms in the conventional cell
Cell: a = 8.501 Å, b = 6.418 Å, c = 8.184 Å, β = 95.87 °
Ba ×4 at 0.2329 0.1120 0.5014
Ga ×4 at 0.5542 0.1504 0.8033
Ga ×4 at 0.0714 0.9220 0.8698
Pt ×4 at 0.6308 0.1002 0.1005
Pt ×4 at 0.1503 0.8301 0.1696
Volume 111.0 Å³ per formula unit, formation energy -4.09 eV per formula unit

---

# Relaxed crystal structures (±1.2 kcal/mol per atom)

BaGa4S7
Space group Pmn2_1 (No. 31), 24 atoms in the conventional cell
Cell: a = 14.692 Å, b = 6.201 Å, c = 5.894 Å
Ba ×2 at 0.0000 0.6642 0.4488; neighbours 12 S at 3.39–3.67 Å
Ga ×4 at 0.6196 0.8280 0.3409; neighbours 4 S at 2.25–2.32 Å
Ga ×4 at 0.7484 0.3121 0.3571; neighbours 4 S at 2.23–2.33 Å
S ×4 at 0.7451 0.3270 0.9617; neighbours 3 Ga at 2.32 Å, 1 Ba at 3.60 Å
S ×4 at 0.6146 0.8095 0.9567; neighbours 2 Ga at 2.23–2.27 Å, 2 Ba at 3.39–3.67 Å
S ×4 at 0.6130 0.1755 0.4502; neighbours 2 Ga at 2.23–2.25 Å, 2 Ba at 3.52 Å
S ×2 at 0.5000 0.6306 0.4583; neighbours 2 Ga at 2.25 Å, 2 Ba at 3.42–3.52 Å
Volume 268.5 Å³ per formula unit, formation energy -337 kcal/mol

BaGa2S4
Space group Pa-3 (No. 205), 84 atoms in the conventional cell
Cell: a = 12.628 Å
Ba ×4 at 0.5000 0.5000 0.5000; neighbours 12 S at 3.51–3.55 Å
Ba ×8 at 0.6283 0.3717 0.8717; neighbours 9 S at 3.16–3.85 Å
Ga ×24 at 0.6266 0.6955 0.8569; neighbours 4 S at 2.25–2.28 Å
S ×24 at 0.5271 0.5761 0.7694; neighbours 2 Ga at 2.25–2.28 Å, 2 Ba at 3.16–3.55 Å
S ×24 at 0.6275 0.8633 0.7938; neighbours 2 Ga at 2.26–2.28 Å, 3 Ba at 3.24–3.85 Å
Volume 167.8 Å³ per formula unit, formation energy -233 kcal/mol

Ba2Ga2S5
Space group C2/c (No. 15), 72 atoms in the conventional cell
Cell: a = 15.343 Å, b = 14.627 Å, c = 8.522 Å, β = 106.11 °
Ba ×8 at 0.6488 0.3648 0.3911; neighbours 9 S at 3.14–4.00 Å
Ba ×8 at 0.8505 0.5773 0.3929; neighbours 8 S at 3.10–3.82 Å
Ga ×8 at 0.9272 0.3051 0.3791; neighbours 4 S at 2.20–2.30 Å
Ga ×8 at 0.1042 0.1226 0.4162; neighbours 4 S at 2.24–2.30 Å
S ×4 at 0.0000 0.9717 0.7500; neighbours 2 Ga at 2.28 Å, 2 Ba at 3.29 Å
S ×8 at 0.8207 0.2108 0.2272; neighbours 2 Ga at 2.25–2.30 Å, 3 Ba at 3.21–4.00 Å
S ×8 at 0.8612 0.3769 0.5429; neighbours 1 Ga at 2.20 Å, 4 Ba at 3.10–3.59 Å
S ×8 at 0.2892 0.5429 0.9025; neighbours 1 Ga at 2.24 Å, 4 Ba at 3.14–3.32 Å
S ×8 at 0.0400 0.2229 0.5565; neighbours 2 Ga at 2.28–2.30 Å, 3 Ba at 3.15–3.34 Å
S ×4 at 0.0000 0.4053 0.2500; neighbours 2 Ga at 2.30 Å, 4 Ba at 3.27–3.82 Å
Volume 229.7 Å³ per formula unit, formation energy -349 kcal/mol

Ba5Ga2S8
Space group Cmce (No. 64), 120 atoms in the conventional cell
Cell: a = 22.350 Å, b = 12.022 Å, c = 11.783 Å
Ba ×8 at 0.7500 0.2556 0.7500; neighbours 10 S at 3.42–3.58 Å
Ba ×16 at 0.5975 0.1593 0.9947; neighbours 8 S at 3.06–3.58 Å
Ba ×16 at 0.6009 0.4949 0.1569; neighbours 8 S at 2.98–3.63 Å
Ga ×8 at 0.7498 0.0000 0.0000; neighbours 4 S at 2.26 Å
Ga ×8 at 0.0000 0.6878 0.2681; neighbours 4 S at 2.24–2.36 Å
S ×8 at 0.5000 0.1455 0.4626; neighbours 1 Ga at 2.35 Å, 6 Ba at 3.22–3.63 Å
S ×16 at 0.9073 0.2453 0.7577; neighbours 1 Ga at 2.24 Å, 5 Ba at 3.06–3.52 Å
S ×16 at 0.6878 0.1494 0.4970; neighbours 1 Ga at 2.27 Å, 5 Ba at 3.06–3.53 Å
S ×8 at 0.0000 0.5273 0.1528; neighbours 1 Ga at 2.36 Å, 6 Ba at 3.20–3.58 Å
S ×16 at 0.6868 0.9996 0.1498; neighbours 1 Ga at 2.26 Å, 5 Ba at 2.98–3.58 Å
Volume 395.8 Å³ per formula unit, formation energy -694 kcal/mol

Ba2GaSbS5
Space group Pnma (No. 62), 36 atoms in the conventional cell
Cell: a = 12.102 Å, b = 8.825 Å, c = 8.923 Å
Ba ×8 at 0.3229 0.0065 0.6219; neighbours 8 S at 3.23–3.37 Å
Ga ×4 at 0.0944 0.2500 0.8292; neighbours 4 S at 2.21–2.30 Å
Sb ×4 at 0.0231 0.2500 0.4751; neighbours 3 S at 2.43–2.52 Å
S ×8 at 0.0542 0.0503 0.6722; neighbours 1 Ga at 2.30 Å, 1 Sb at 2.52 Å, 2 Ba at 3.31–3.37 Å
S ×4 at 0.2118 0.2500 0.3828; neighbours 1 Sb at 2.43 Å, 4 Ba at 3.27–3.31 Å
S ×4 at 0.2750 0.2500 0.8839; neighbours 1 Ga at 2.24 Å, 4 Ba at 3.23–3.32 Å
S ×4 at 0.4914 0.2500 0.4656; neighbours 1 Ga at 2.21 Å, 4 Ba at 3.27 Å
Volume 238.2 Å³ per formula unit, formation energy -319 kcal/mol

Ba7Ga4Sb9
Space group Pmmn (No. 59), 40 atoms in the conventional cell, origin choice 2
Cell: a = 10.822 Å, b = 17.962 Å, c = 7.063 Å
Ba ×2 at 0.2500 0.7500 0.4209; neighbours 6 Sb at 3.30–3.76 Å, 4 Ga at 3.30–3.56 Å, 6 Ba at 4.56–5.18 Å
Ba ×8 at 0.0210 0.1259 0.9595; neighbours 7 Sb at 3.44–3.76 Å, 2 Ga at 3.55–4.12 Å, 7 Ba at 4.46–5.11 Å
Ba ×4 at 0.7500 0.9622 0.5381; neighbours 8 Sb at 3.45–4.32 Å, 1 Ga at 3.55 Å, 7 Ba at 4.58–5.18 Å
Ga ×4 at 0.9329 0.7500 0.5556; neighbours 4 Sb at 2.67–2.75 Å, 3 Ba at 3.56–4.12 Å
Ga ×4 at 0.7500 0.1220 0.2431; neighbours 4 Sb at 2.61–2.73 Å, 4 Ba at 3.30–3.55 Å
Sb ×4 at 0.2500 0.5068 0.9812; neighbours 1 Ga at 2.61 Å, 6 Ba at 3.44–3.75 Å
Sb ×8 at 0.5409 0.1168 0.4585; neighbours 2 Ga at 2.67–2.73 Å, 5 Ba at 3.40–3.63 Å
Sb ×2 at 0.2500 0.2500 0.7119; neighbours 2 Ga at 2.74 Å, 1 Sb at 3.27 Å, 6 Ba at 3.76–4.20 Å
Sb ×2 at 0.2500 0.2500 0.1750; neighbours 2 Ga at 2.75 Å, 1 Sb at 3.27 Å, 6 Ba at 3.66–4.32 Å
Sb ×2 at 0.2500 0.7500 0.9533; neighbours 2 Ga at 2.69 Å, 6 Ba at 3.30–3.76 Å
Volume 686.5 Å³ per formula unit, formation energy -432 kcal/mol

Ba3GaSb3
Space group Pnma (No. 62), 56 atoms in the conventional cell
Cell: a = 14.052 Å, b = 21.076 Å, c = 7.107 Å
Ba ×4 at 0.9839 0.7500 0.3230; neighbours 6 Sb at 3.47–3.62 Å, 2 Ga at 3.48 Å, 9 Ba at 4.58–5.36 Å
Ba ×4 at 0.2654 0.7500 0.6994; neighbours 6 Sb at 3.47–3.65 Å, 2 Ga at 3.49 Å, 9 Ba at 4.58–5.33 Å
Ba ×8 at 0.7375 0.0765 0.6956; neighbours 1 Ga at 3.35 Å, 6 Sb at 3.50–3.74 Å, 10 Ba at 4.61–5.36 Å
Ba ×8 at 0.0097 0.0765 0.2713; neighbours 1 Ga at 3.34 Å, 6 Sb at 3.51–3.73 Å, 10 Ba at 4.59–5.33 Å
Ga ×8 at 0.1264 0.8367 0.0148; neighbours 4 Sb at 2.71–2.76 Å, 4 Ba at 3.34–3.49 Å
Sb ×8 at 0.2589 0.0896 0.2994; neighbours 1 Ga at 2.71 Å, 6 Ba at 3.47–3.61 Å
Sb ×8 at 0.9877 0.4104 0.7686; neighbours 1 Ga at 2.71 Å, 6 Ba at 3.47–3.60 Å
Sb ×4 at 0.0186 0.7500 0.8177; neighbours 2 Ga at 2.76 Å, 6 Ba at 3.55–3.73 Å
Sb ×4 at 0.2329 0.7500 0.2090; neighbours 2 Ga at 2.74 Å, 6 Ba at 3.51–3.74 Å
Volume 263.1 Å³ per formula unit, formation energy -176 kcal/mol

Ba2GaSbTe5
Space group Pnma (No. 62), 36 atoms in the conventional cell
Cell: a = 13.538 Å, b = 9.538 Å, c = 9.767 Å
Ba ×8 at 0.3254 0.5072 0.1230; neighbours 8 Te at 3.56–3.73 Å, 1 Ga at 3.85 Å, 5 Ba at 4.63–5.30 Å
Ga ×4 at 0.1011 0.7500 0.3362; neighbours 4 Te at 2.56–2.64 Å, 2 Ba at 3.85 Å
Sb ×4 at 0.0312 0.7500 0.9815; neighbours 3 Te at 2.79–2.85 Å
Te ×8 at 0.0602 0.5324 0.1782; neighbours 1 Ga at 2.64 Å, 1 Sb at 2.85 Å, 2 Ba at 3.64–3.73 Å
Te ×4 at 0.2233 0.7500 0.8795; neighbours 1 Sb at 2.79 Å, 4 Ba at 3.57–3.60 Å
Te ×4 at 0.2873 0.7500 0.3954; neighbours 1 Ga at 2.59 Å, 4 Ba at 3.56–3.65 Å
Te ×4 at 0.4909 0.7500 0.9502; neighbours 1 Ga at 2.56 Å, 4 Ba at 3.56–3.64 Å
Volume 315.3 Å³ per formula unit, formation energy -232 kcal/mol